## Crystal structures (computed, from a machine-learned potential, ±0.03 eV/atom)

### Mn6O7F5
Space group P1 (No. 1), 18 atoms in the conventional cell
Cell: a = 5.408 Å, b = 5.431 Å, c = 7.142 Å, α = 74.61 °, β = 72.95 °, γ = 71.04 °
Mn ×1; neighbours 4 O at 1.80–1.91 Å, 2 F at 1.97–2.04 Å
Mn ×1; neighbours 4 O at 1.92–1.99 Å, 2 F at 2.05–2.07 Å
Mn ×1; neighbours 3 O at 1.84–2.05 Å, 3 F at 1.95–2.22 Å
Mn ×1; neighbours 4 O at 1.91–2.00 Å, 2 F at 2.15–2.29 Å
Mn ×1; neighbours 3 O at 1.86–1.98 Å, 3 F at 1.95–2.13 Å
Mn ×1; neighbours 3 O at 1.88–1.94 Å, 3 F at 1.96–2.13 Å
O ×1; neighbours 3 Mn at 1.86–1.92 Å
O ×1; neighbours 3 Mn at 1.91–1.92 Å
O ×1; neighbours 3 Mn at 1.80–2.05 Å
O ×1; neighbours 3 Mn at 1.87–1.99 Å
O ×1; neighbours 3 Mn at 1.84–2.00 Å
O ×1; neighbours 3 Mn at 1.80–1.98 Å
O ×1; neighbours 3 Mn at 1.88–1.95 Å
F ×1; neighbours 3 Mn at 1.95–2.15 Å
F ×1; neighbours 3 Mn at 1.96–2.13 Å
F ×1; neighbours 3 Mn at 1.97–2.22 Å
F ×1; neighbours 3 Mn at 1.95–2.06 Å
F ×1; neighbours 3 Mn at 1.96–2.29 Å
Volume 186.3 Å³ per formula unit, formation energy -2.230 eV/atom

---

### Mn6O5F7
Space group P1 (No. 1), 36 atoms in the conventional cell
Cell: a = 4.570 Å, b = 5.580 Å, c = 15.383 Å, α = 91.41 °, β = 90.77 °, γ = 90.25 °
Mn ×1; neighbours 3 O at 1.90–2.04 Å, 3 F at 2.05–2.15 Å
Mn ×1; neighbours 2 O at 1.86–1.96 Å, 4 F at 1.93–2.10 Å
Mn ×1; neighbours 2 O at 1.81–1.89 Å, 4 F at 2.01–2.15 Å
Mn ×1; neighbours 3 O at 1.85–2.05 Å, 3 F at 1.90–2.32 Å
Mn ×1; neighbours 3 O at 2.06–2.09 Å, 3 F at 2.14–2.34 Å
Mn ×1; neighbours 2 O at 1.83–1.89 Å, 4 F at 1.94–2.13 Å
Mn ×1; neighbours 2 O at 1.83 Å, 4 F at 1.99–2.19 Å
Mn ×1; neighbours 3 O at 1.87–1.95 Å, 3 F at 2.03–2.15 Å
Mn ×1; neighbours 3 O at 1.87–2.02 Å, 3 F at 1.99–2.22 Å
Mn ×1; neighbours 2 O at 2.04–2.12 Å, 4 F at 2.06–2.16 Å
Mn ×1; neighbours 2 O at 1.87–1.98 Å, 4 F at 1.92–2.11 Å
Mn ×1; neighbours 3 O at 1.84–2.03 Å, 3 F at 1.91–2.26 Å
O ×1; neighbours 3 Mn at 1.90–2.02 Å
O ×1; neighbours 3 Mn at 1.83–2.09 Å
O ×1; neighbours 3 Mn at 1.89–1.95 Å
O ×1; neighbours 3 Mn at 1.87–2.07 Å
O ×1; neighbours 3 Mn at 1.83–2.03 Å
O ×1; neighbours 3 Mn at 1.84–2.06 Å
O ×1; neighbours 3 Mn at 1.84–2.05 Å
O ×1; neighbours 3 Mn at 1.81–2.12 Å
O ×1; neighbours 3 Mn at 1.86–2.04 Å
O ×1; neighbours 3 Mn at 1.87–2.04 Å
F ×1; neighbours 3 Mn at 2.01–2.16 Å
F ×1; neighbours 3 Mn at 1.99–2.15 Å
F ×1; neighbours 3 Mn at 1.93–2.14 Å
F ×1; neighbours 3 Mn at 1.96–2.19 Å
F ×1; neighbours 3 Mn at 2.04–2.10 Å
F ×1; neighbours 3 Mn at 1.99–2.17 Å
F ×1; neighbours 3 Mn at 1.99–2.15 Å
F ×1; neighbours 3 Mn at 1.90–2.26 Å
F ×1; neighbours 3 Mn at 2.02–2.22 Å
F ×1; neighbours 3 Mn at 1.99–2.34 Å
F ×1; neighbours 3 Mn at 1.92–2.15 Å
F ×1; neighbours 3 Mn at 1.94–2.15 Å
F ×1; neighbours 3 Mn at 1.99–2.13 Å
F ×1; neighbours 3 Mn at 1.91–2.32 Å
Volume 196.1 Å³ per formula unit, formation energy -2.396 eV/atom

---

### MnOF
Space group Imma (No. 74), 12 atoms in the conventional cell
Cell: a = 3.742 Å, b = 4.252 Å, c = 9.231 Å
Mn ×4; neighbours 3 O at 1.87–1.89 Å, 3 F at 1.94–2.19 Å
O ×4; neighbours 3 Mn at 1.87–1.89 Å
F ×4; neighbours 3 Mn at 1.94–2.19 Å
Volume 36.7 Å³ per formula unit, formation energy -2.343 eV/atom

---

### Mn3O5F
Space group Amm2 (No. 38), 36 atoms in the conventional cell
Cell: a = 8.766 Å, b = 6.184 Å, c = 6.399 Å
Mn ×4; neighbours 5 O at 1.84–1.89 Å, 1 F at 2.00 Å, 1 Mn at 2.78 Å
Mn ×2; neighbours 4 O at 1.89–1.92 Å, 2 F at 2.05 Å
Mn ×4; neighbours 5 O at 1.83–1.91 Å, 1 F at 2.02 Å
Mn ×2; neighbours 6 O at 1.89–2.00 Å
O ×2; neighbours 3 Mn at 1.84–2.00 Å
O ×4; neighbours 3 Mn at 1.83–1.92 Å
O ×8; neighbours 3 Mn at 1.89 Å
O ×4; neighbours 3 Mn at 1.89 Å
O ×2; neighbours 3 Mn at 1.87–1.94 Å
F ×4; neighbours 3 Mn at 2.00–2.05 Å
Volume 86.7 Å³ per formula unit, formation energy -1.966 eV/atom

---

### Mn4O7F
Space group Pc (No. 7), 24 atoms in the conventional cell
Cell: a = 4.358 Å, b = 10.756 Å, c = 4.834 Å, β = 90.72 °
Mn ×2; neighbours 5 O at 1.88–1.96 Å, 1 F at 2.15 Å
Mn ×2; neighbours 5 O at 1.81–1.98 Å, 1 F at 1.97 Å
Mn ×2; neighbours 5 O at 1.82–1.91 Å, 1 F at 1.96 Å, 2 Mn at 2.78 Å
Mn ×2; neighbours 6 O at 1.85–1.95 Å
O ×2; neighbours 3 Mn at 1.88–1.95 Å
O ×2; neighbours 3 Mn at 1.81–1.95 Å
O ×2; neighbours 3 Mn at 1.85–1.96 Å
O ×2; neighbours 3 Mn at 1.82–1.97 Å
O ×2; neighbours 3 Mn at 1.88 Å
O ×2; neighbours 3 Mn at 1.87–1.98 Å
O ×2; neighbours 3 Mn at 1.84–1.94 Å
F ×2; neighbours 3 Mn at 1.96–2.15 Å
Volume 113.3 Å³ per formula unit, formation energy -1.918 eV/atom

---

### Mn6O7F5
Space group P1 (No. 1), 18 atoms in the conventional cell
Cell: a = 4.482 Å, b = 5.540 Å, c = 7.516 Å, α = 87.93 °, β = 89.17 °, γ = 89.23 °
Mn ×1; neighbours 4 O at 1.85–2.03 Å, 2 F at 1.97–2.18 Å
Mn ×1; neighbours 3 O at 1.87–1.94 Å, 3 F at 1.96–2.08 Å
Mn ×1; neighbours 3 O at 1.84–2.01 Å, 3 F at 1.96–2.06 Å
Mn ×1; neighbours 3 O at 1.87–1.95 Å, 3 F at 1.96–2.08 Å
Mn ×1; neighbours 4 O at 1.89–2.03 Å, 2 F at 2.08–2.28 Å
Mn ×1; neighbours 4 O at 1.80–1.94 Å, 2 F at 1.95–1.97 Å
O ×1; neighbours 3 Mn at 1.84–2.03 Å
O ×1; neighbours 3 Mn at 1.81–1.95 Å
O ×1; neighbours 3 Mn at 1.89–1.98 Å
O ×1; neighbours 3 Mn at 1.94–1.95 Å
O ×1; neighbours 3 Mn at 1.85–2.01 Å
O ×1; neighbours 3 Mn at 1.80–2.03 Å
O ×1; neighbours 3 Mn at 1.90–1.97 Å
F ×1; neighbours 3 Mn at 1.95–2.18 Å
F ×1; neighbours 3 Mn at 1.97–2.08 Å
F ×1; neighbours 3 Mn at 1.96–2.04 Å
F ×1; neighbours 3 Mn at 1.96–2.08 Å
F ×1; neighbours 3 Mn at 1.96–2.28 Å
Volume 186.4 Å³ per formula unit, formation energy -2.212 eV/atom

---

### Mn4OF8
Space group Cc (No. 9), 52 atoms in the conventional cell
Cell: a = 9.839 Å, b = 5.016 Å, c = 14.142 Å, β = 93.83 °
Mn ×4; neighbours 5 F at 2.06–2.30 Å, 1 O at 2.10 Å
Mn ×4; neighbours 5 F at 1.85–2.26 Å, 1 O at 1.85 Å, 1 Mn at 2.81 Å
Mn ×4; neighbours 1 O at 1.83 Å, 5 F at 1.87–2.35 Å, 1 Mn at 2.81 Å
Mn ×4; neighbours 6 F at 2.05–2.16 Å
O ×4; neighbours 3 Mn at 1.83–2.10 Å
F ×4; neighbours 3 Mn at 1.98–2.26 Å
F ×4; neighbours 2 Mn at 1.87–2.10 Å
F ×4; neighbours 2 Mn at 1.85–2.11 Å
F ×4; neighbours 3 Mn at 1.90–2.30 Å
F ×4; neighbours 3 Mn at 2.06–2.22 Å
F ×4; neighbours 2 Mn at 1.87–2.05 Å
F ×4; neighbours 3 Mn at 2.04–2.20 Å
F ×4; neighbours 3 Mn at 1.97–2.35 Å
Volume 174.1 Å³ per formula unit, formation energy -2.672 eV/atom

---

### Mn3OF5
Space group Cmmm (No. 65), 36 atoms in the conventional cell
Cell: a = 6.883 Å, b = 19.912 Å, c = 3.196 Å
Mn ×2; neighbours 6 F at 2.08–2.13 Å
Mn ×4; neighbours 6 F at 2.09–2.12 Å
Mn ×2; neighbours 2 O at 1.85 Å, 4 F at 2.07 Å
Mn ×4; neighbours 2 O at 1.98 Å, 4 F at 2.12 Å
O ×4; neighbours 3 Mn at 1.85–1.98 Å
F ×4; neighbours 3 Mn at 2.08–2.12 Å
F ×4; neighbours 3 Mn at 2.07–2.13 Å
F ×8; neighbours 3 Mn at 2.09–2.12 Å
F ×4; neighbours 3 Mn at 2.09–2.13 Å
Volume 109.5 Å³ per formula unit, formation energy -2.740 eV/atom